# Relaxed crystal structure (calculated, ±0.03 eV/atom)

### CoN2O10
Space group P-1 (No. 2), 13 atoms in the conventional cell
Cell: a = 5.210 Å, b = 5.313 Å, c = 6.381 Å, α = 94.78 °, β = 112.64 °, γ = 106.07 °
Co ×1 at 0.0000 0.0000 0.0000
N ×2 at 0.7994 0.7237 0.2964
O ×2 at 0.0657 0.7082 0.9161
O ×2 at 0.3118 0.0131 0.2578
O ×2 at 0.7158 0.8023 0.0977
O ×2 at 0.0667 0.7744 0.4202
O ×2 at 0.6057 0.6053 0.3468
Volume 153.0 Å³ per formula unit, formation energy 0.249 eV/atom

---

# Relaxed crystal structures

### CoN7O8
Space group P2_12_12_1 (No. 19), 64 atoms in the conventional cell
Cell: a = 6.444 Å, b = 11.422 Å, c = 14.290 Å
Co ×4 at 0.8298 0.8601 0.8770; neighbours 4 N at 1.59–1.95 Å
N ×4 at 0.5664 0.8984 0.8568; neighbours 1 O at 1.15 Å, 1 Co at 1.78 Å
N ×4 at 0.9375 0.0108 0.9183; neighbours 2 O at 1.22 Å, 1 Co at 1.95 Å
N ×4 at 0.9320 0.8435 0.7602; neighbours 1 O at 1.15 Å, 1 Co at 1.80 Å
N ×4 at 0.9186 0.7689 0.9504; neighbours 1 Co at 1.59 Å
N ×4 at 0.4563 0.2542 0.8453; neighbours 1 N at 1.10 Å
N ×4 at 0.5243 0.1737 0.8739; neighbours 1 N at 1.10 Å
N ×4 at 0.2617 0.9801 0.1043; neighbours 2 O at 1.19 Å
O ×4 at 0.0589 0.7907 0.7229; neighbours 1 N at 1.15 Å
O ×4 at 0.3979 0.8923 0.8820; neighbours 1 N at 1.15 Å
O ×4 at 0.8878 0.0449 0.9962; neighbours 1 N at 1.22 Å
O ×4 at 0.0480 0.0658 0.8643; neighbours 1 N at 1.22 Å
O ×4 at 0.3707 0.0377 0.0549; neighbours 1 N at 1.19 Å
O ×4 at 0.2060 0.9892 0.1838; neighbours 1 N at 1.20 Å
O ×4 at 0.8145 0.8512 0.1446; neighbours 1 O at 1.21 Å
O ×4 at 0.7264 0.9329 0.1803; neighbours 1 O at 1.21 Å
Volume 263.0 Å³ per formula unit, formation energy 0.228 eV/atom

---

### CoN2O6
Space group R-3 (No. 148), 108 atoms in the conventional cell
Cell: a = 10.403 Å, c = 12.718 Å
Co ×3 at 0.6667 0.3333 0.3333; neighbours 6 O at 2.12 Å
Co ×9 at 0.0000 0.5000 0.0000; neighbours 6 O at 2.08–2.13 Å
N ×6 at 0.3333 0.6667 0.3307; neighbours 3 O at 1.24 Å
N ×18 at 0.0434 0.2749 0.1165; neighbours 3 O at 1.25 Å
O ×18 at 0.9701 0.2898 0.0447; neighbours 1 N at 1.25 Å, 1 Co at 2.13 Å
O ×18 at 0.3426 0.5520 0.3305; neighbours 1 N at 1.24 Å, 1 Co at 2.09 Å
O ×18 at 0.0931 0.3669 0.1897; neighbours 1 N at 1.25 Å, 1 Co at 2.08 Å
O ×18 at 0.6008 0.1655 0.2176; neighbours 1 N at 1.25 Å, 1 Co at 2.12 Å
Volume 99.3 Å³ per formula unit, formation energy -0.499 eV/atom

---

### CoN2O12
Space group P1 (No. 1), 30 atoms in the conventional cell
Cell: a = 5.166 Å, b = 9.824 Å, c = 10.140 Å, α = 107.17 °, β = 101.73 °, γ = 101.59 °
Co ×1 at 0.9662 0.5571 0.1427; neighbours 4 O at 1.63 Å
Co ×1 at 0.2234 0.9966 0.5953; neighbours 4 O at 1.61–1.93 Å
N ×1 at 0.5249 0.3317 0.4400; neighbours 3 O at 1.22–1.24 Å
N ×1 at 0.1979 0.1794 0.0713; neighbours 3 O at 1.22–1.24 Å
N ×1 at 0.5751 0.7137 0.5443; neighbours 2 O at 1.17 Å
N ×1 at 0.7409 0.8069 0.9194; neighbours 3 O at 1.22–1.24 Å
O ×1 at 0.0310 0.4836 0.2660; neighbours 1 Co at 1.63 Å
O ×1 at 0.5895 0.9492 0.1914; neighbours 1 O at 1.21 Å
O ×1 at 0.9899 0.4751 0.7357; neighbours 1 O at 1.21 Å
O ×1 at 0.0884 0.9996 0.7259; neighbours 1 Co at 1.61 Å
O ×1 at 0.7078 0.4434 0.0084; neighbours 1 Co at 1.63 Å
O ×1 at 0.0476 0.0223 0.4582; neighbours 1 Co at 1.61 Å
O ×1 at 0.2387 0.5928 0.0878; neighbours 1 Co at 1.63 Å
O ×1 at 0.1532 0.7845 0.5094; neighbours 1 O at 1.28 Å, 1 Co at 1.93 Å
O ×1 at 0.5541 0.0520 0.6340; neighbours 1 Co at 1.61 Å
O ×1 at 0.0842 0.3824 0.7675; neighbours 1 O at 1.21 Å
O ×1 at 0.4274 0.9182 0.2555; neighbours 1 O at 1.21 Å
O ×1 at 0.8883 0.7107 0.2104; neighbours 1 Co at 1.63 Å
O ×1 at 0.1149 0.1412 0.1631; neighbours 1 N at 1.22 Å
O ×1 at 0.5562 0.4096 0.3642; neighbours 1 N at 1.24 Å
O ×1 at 0.6580 0.9078 0.8912; neighbours 1 N at 1.24 Å
O ×1 at 0.7119 0.6720 0.6234; neighbours 1 N at 1.18 Å
O ×1 at 0.6667 0.2438 0.4379; neighbours 1 N at 1.24 Å
O ×1 at 0.4221 0.1650 0.0515; neighbours 1 N at 1.24 Å
O ×1 at 0.2793 0.7265 0.5911; neighbours 1 O at 1.28 Å
O ×1 at 0.5646 0.6962 0.9109; neighbours 1 N at 1.24 Å
O ×1 at 0.3637 0.3422 0.5124; neighbours 1 N at 1.22 Å
O ×1 at 0.0657 0.2334 0.9947; neighbours 1 N at 1.23 Å
O ×1 at 0.5815 0.7470 0.4429; neighbours 1 N at 1.17 Å
O ×1 at 0.9864 0.8160 0.9534; neighbours 1 N at 1.22 Å
Volume 231.2 Å³ per formula unit, formation energy 0.131 eV/atom